# Crystal structures (calculated, ±1.2 kcal/mol per atom)

### SrNi2Ge2
Space group I4/mmm (No. 139), 10 atoms in the conventional cell
Cell: a = 4.153 Å, c = 10.183 Å
Sr ×2; neighbours 10 Ge at 3.25–3.70 Å, 8 Ni at 3.29 Å, 4 Sr at 4.15 Å
Ni ×4; neighbours 4 Ge at 2.38 Å, 4 Ni at 2.94 Å, 4 Sr at 3.29 Å
Ge ×4; neighbours 4 Ni at 2.38 Å, 1 Ge at 2.78 Å, 5 Sr at 3.25–3.70 Å
Volume 87.8 Å³ per formula unit, formation energy -62 kcal/mol

### Tb2NiGe4
Space group Amm2 (No. 38), 14 atoms in the conventional cell
Cell: a = 3.996 Å, b = 4.064 Å, c = 16.311 Å
Tb ×2; neighbours 10 Ge at 2.97–3.18 Å, 1 Ni at 3.39 Å, 6 Tb at 4.00–4.06 Å
Tb ×2; neighbours 10 Ge at 3.02–3.28 Å, 4 Ni at 3.13 Å, 6 Tb at 4.00–4.06 Å
Ni ×2; neighbours 5 Ge at 2.31–2.36 Å, 5 Tb at 3.13–3.39 Å
Ge ×2; neighbours 1 Ni at 2.31 Å, 2 Ge at 2.53 Å, 6 Tb at 3.02–3.18 Å
Ge ×2; neighbours 2 Ge at 2.53 Å, 6 Tb at 2.99–3.28 Å
Ge ×2; neighbours 2 Ni at 2.36 Å, 4 Ge at 2.85 Å, 4 Tb at 2.99–3.20 Å
Ge ×2; neighbours 2 Ni at 2.33 Å, 4 Ge at 2.85 Å, 4 Tb at 2.97–3.22 Å
Volume 132.4 Å³ per formula unit, formation energy -124 kcal/mol

### TbNiGe3
Space group Cmmm (No. 65), 20 atoms in the conventional cell
Cell: a = 4.056 Å, b = 21.449 Å, c = 4.056 Å
Tb ×4; neighbours 10 Ge at 3.05–3.19 Å, 4 Ni at 3.13 Å, 6 Tb at 4.05 Å
Ni ×4; neighbours 5 Ge at 2.28–2.33 Å, 4 Tb at 3.13 Å
Ge ×4; neighbours 1 Ni at 2.28 Å, 2 Ge at 2.48 Å, 6 Tb at 3.05–3.19 Å
Ge ×4; neighbours 2 Ni at 2.33 Å, 5 Ge at 2.45–2.87 Å, 2 Tb at 3.13 Å
Ge ×4; neighbours 2 Ni at 2.33 Å, 5 Ge at 2.45–2.87 Å, 2 Tb at 3.13 Å
Volume 88.2 Å³ per formula unit, formation energy -75 kcal/mol